# Relaxed crystal structures (computed, machine-learned potential, ±0.7 kcal/mol per atom)

### Sn2N2O
Space group P1 (No. 1), 40 atoms in the conventional cell
Cell: a = 8.652 Å, b = 8.696 Å, c = 8.700 Å, α = 109.50 °, β = 109.44 °, γ = 109.25 °
Sn ×1 at 0.9639 0.2142 0.2485
Sn ×1 at 0.0010 0.9999 0.4945
Sn ×1 at 0.7329 0.7602 0.9678
Sn ×1 at 0.7803 0.2403 0.5300
Sn ×1 at 0.2463 0.5322 0.7779
Sn ×1 at 0.2546 0.0288 0.2870
Sn ×1 at 0.4929 0.9990 0.9879
Sn ×1 at 0.0003 0.5055 0.0094
Sn ×1 at 0.4702 0.7215 0.2630
Sn ×1 at 0.5130 0.5051 0.4988
Sn ×1 at 0.5324 0.2849 0.7488
Sn ×1 at 0.7495 0.4778 0.2086
Sn ×1 at 0.7384 0.9563 0.7124
Sn ×1 at 0.2126 0.7458 0.4679
Sn ×1 at 0.2947 0.2510 0.0340
Sn ×1 at 0.0368 0.7864 0.7524
N ×1 at 0.0405 0.2790 0.5398
N ×1 at 0.5472 0.2740 0.5024
N ×1 at 0.7258 0.0023 0.9594
N ×1 at 0.2764 0.0409 0.5478
N ×1 at 0.5013 0.2307 0.9560
N ×1 at 0.9947 0.4515 0.2297
N ×1 at 0.7810 0.7325 0.7351
N ×1 at 0.7293 0.9640 0.4634
N ×1 at 0.2364 0.7650 0.2231
N ×1 at 0.2651 0.0009 0.0417
N ×1 at 0.7672 0.5446 0.9936
N ×1 at 0.4564 0.7272 0.5113
N ×1 at 0.2648 0.7565 0.7321
N ×1 at 0.9699 0.9645 0.2282
N ×1 at 0.5365 0.5056 0.2627
N ×1 at 0.9546 0.7316 0.4648
O ×1 at 0.4521 0.4973 0.7260
O ×1 at 0.0450 0.0594 0.7805
O ×1 at 0.7136 0.2136 0.2667
O ×1 at 0.2172 0.4437 0.9757
O ×1 at 0.7790 0.2311 0.7808
O ×1 at 0.5031 0.7559 0.0432
O ×1 at 0.2333 0.2843 0.2723
O ×1 at 0.9898 0.5352 0.7751
Volume 63.2 Å³ per formula unit, formation energy -53 kcal/mol

### Sn2N2O
Space group I4_1/amd (No. 141), 80 atoms in the conventional cell, origin choice 2
Cell: a = 6.334 Å, c = 26.949 Å
Sn ×8 at 0.0000 0.0000 0.0000
Sn ×16 at 0.2509 0.7500 0.9177
Sn ×8 at 0.5000 0.2500 0.9562
N ×16 at 0.2342 0.7500 0.9985
N ×16 at 0.7668 0.2500 0.3377
O ×16 at 0.7883 0.7500 0.3265
Volume 67.6 Å³ per formula unit, formation energy -57 kcal/mol

# Relaxed crystal structures (±3 kJ/mol per atom)

### Sr6Sn2NO
Space group Fm-3m (No. 225), 40 atoms in the conventional cell
Cell: a = 10.294 Å
Sr ×24 at 0.7516 0.5000 0.0000; neighbours 1 N at 2.56 Å, 1 O at 2.59 Å, 4 Sr at 3.62 Å, 4 Sn at 3.64 Å
Sn ×8 at 0.7500 0.7500 0.7500; neighbours 12 Sr at 3.64 Å
N ×4 at 0.0000 0.5000 0.0000; neighbours 6 Sr at 2.56 Å
O ×4 at 0.0000 0.0000 0.0000; neighbours 6 Sr at 2.59 Å
Volume 272.7 Å³ per formula unit, formation energy -1196 kJ/mol

---

### SrN2O6
Space group Pa-3 (No. 205), 36 atoms in the conventional cell
Cell: a = 7.705 Å
Sr ×4 at 0.0000 0.5000 0.5000; neighbours 12 O at 2.69–2.80 Å
N ×8 at 0.3425 0.3425 0.3425; neighbours 3 O at 1.25 Å
O ×24 at 0.7712 0.2815 0.0253; neighbours 1 N at 1.25 Å, 2 Sr at 2.69–2.80 Å
Volume 114.4 Å³ per formula unit, formation energy -1015 kJ/mol

---

### SrN2O10
Space group P1 (No. 1), 26 atoms in the conventional cell
Cell: a = 5.882 Å, b = 7.167 Å, c = 9.634 Å, α = 98.68 °, β = 92.75 °, γ = 99.59 °
Sr ×1 at 0.8177 0.7249 0.0440; neighbours 9 O at 2.56–2.70 Å
Sr ×1 at 0.2277 0.2925 0.9511; neighbours 9 O at 2.57–2.69 Å
N ×1 at 0.2673 0.7838 0.8987; neighbours 3 O at 1.23–1.26 Å
N ×1 at 0.3900 0.7421 0.1970; neighbours 3 O at 1.24–1.28 Å
N ×1 at 0.7773 0.2323 0.0964; neighbours 3 O at 1.23–1.26 Å
N ×1 at 0.6572 0.2753 0.7991; neighbours 3 O at 1.23–1.28 Å
O ×1 at 0.1546 0.9190 0.9139; neighbours 1 N at 1.26 Å, 2 Sr at 2.61–2.70 Å
O ×1 at 0.5616 0.8617 0.2473; neighbours 1 N at 1.24 Å, 1 Sr at 2.69 Å
O ×1 at 0.8913 0.0978 0.0802; neighbours 1 N at 1.26 Å, 2 Sr at 2.60–2.69 Å
O ×1 at 0.4860 0.1539 0.7512; neighbours 1 N at 1.23 Å, 1 Sr at 2.69 Å
O ×1 at 0.1520 0.6170 0.8892; neighbours 1 N at 1.26 Å, 2 Sr at 2.59–2.67 Å
O ×1 at 0.4242 0.5812 0.1326; neighbours 1 N at 1.28 Å, 2 Sr at 2.57–2.61 Å
O ×1 at 0.8915 0.3998 0.1088; neighbours 1 N at 1.26 Å, 2 Sr at 2.60–2.69 Å
O ×1 at 0.6223 0.4360 0.8633; neighbours 1 N at 1.28 Å, 2 Sr at 2.56–2.61 Å
O ×1 at 0.4784 0.8136 0.8961; neighbours 1 N at 1.23 Å, 1 Sr at 2.62 Å
O ×1 at 0.1910 0.7763 0.2049; neighbours 1 N at 1.24 Å, 1 Sr at 2.57 Å
O ×1 at 0.5659 0.2006 0.0969; neighbours 1 N at 1.23 Å, 1 Sr at 2.61 Å
O ×1 at 0.8568 0.2433 0.7885; neighbours 1 N at 1.24 Å, 1 Sr at 2.57 Å
O ×1 at 0.1782 0.1140 0.4876; neighbours 1 O at 1.21 Å
O ×1 at 0.0782 0.1488 0.3848; neighbours 1 O at 1.21 Å
O ×1 at 0.7262 0.8397 0.5501; neighbours 1 O at 1.21 Å
O ×1 at 0.8165 0.7962 0.6527; neighbours 1 O at 1.21 Å
O ×1 at 0.2516 0.5788 0.5854; neighbours 1 O at 1.21 Å
O ×1 at 0.2009 0.6090 0.4690; neighbours 1 O at 1.21 Å
O ×1 at 0.6415 0.3988 0.3984; neighbours 1 O at 1.21 Å
O ×1 at 0.6937 0.3635 0.5130; neighbours 1 O at 1.21 Å
Volume 197.4 Å³ per formula unit, formation energy -967 kJ/mol

---

### Sr2NO6
Space group P-62m (No. 189), 9 atoms in the conventional cell
Cell: a = 6.459 Å, c = 3.600 Å
Sr ×2 at 0.6667 0.3333 0.5000; neighbours 9 O at 2.60–2.72 Å
N ×1 at 0.0000 0.0000 0.5000; neighbours 3 O at 1.25 Å
O ×3 at 0.0000 0.8067 0.5000; neighbours 1 N at 1.25 Å, 2 Sr at 2.72 Å
O ×3 at 0.0000 0.4690 0.0000; neighbours 4 Sr at 2.60 Å
Volume 130.1 Å³ per formula unit, formation energy -1166 kJ/mol

---

### SrN2O10
Space group P-1 (No. 2), 26 atoms in the conventional cell
Cell: a = 5.883 Å, b = 7.171 Å, c = 9.336 Å, α = 83.63 °, β = 84.31 °, γ = 81.06 °
Sr ×2 at 0.2173 0.7132 0.9530; neighbours 9 O at 2.55–2.70 Å
N ×2 at 0.6856 0.7168 0.7987; neighbours 3 O at 1.24–1.27 Å
N ×2 at 0.7319 0.7831 0.1057; neighbours 3 O at 1.23–1.26 Å
O ×2 at 0.5271 0.8300 0.7471; neighbours 1 N at 1.24 Å, 1 Sr at 2.67 Å
O ×2 at 0.8508 0.9168 0.0902; neighbours 1 N at 1.26 Å, 2 Sr at 2.61–2.70 Å
O ×2 at 0.6344 0.5632 0.8674; neighbours 1 N at 1.27 Å, 2 Sr at 2.55–2.61 Å
O ×2 at 0.8418 0.6176 0.1176; neighbours 1 N at 1.26 Å, 2 Sr at 2.61–2.70 Å
O ×2 at 0.8870 0.7511 0.7877; neighbours 1 N at 1.24 Å, 1 Sr at 2.56 Å
O ×2 at 0.5208 0.8139 0.1062; neighbours 1 N at 1.23 Å, 1 Sr at 2.63 Å
O ×2 at 0.7412 0.3831 0.5890; neighbours 1 O at 1.21 Å
O ×2 at 0.7729 0.3766 0.4599; neighbours 1 O at 1.21 Å
O ×2 at 0.7988 0.9420 0.4445; neighbours 1 O at 1.21 Å
O ×2 at 0.7073 0.8082 0.4262; neighbours 1 O at 1.21 Å
Volume 192.7 Å³ per formula unit, formation energy -968 kJ/mol

---

### SrTaNO2
Space group I4cm (No. 108), 20 atoms in the conventional cell
Cell: a = 5.563 Å, c = 8.424 Å
Sr ×4 at 0.0000 0.5000 0.2435; neighbours 8 O at 2.54–3.24 Å, 4 N at 2.78 Å
Ta ×4 at 0.0000 0.0000 0.4816; neighbours 2 N at 1.87–2.34 Å, 4 O at 2.02 Å
N ×4 at 0.5000 0.5000 0.2597; neighbours 2 Ta at 1.87–2.34 Å, 4 Sr at 2.78 Å
O ×8 at 0.2993 0.7993 0.0075; neighbours 2 Ta at 2.02 Å, 4 Sr at 2.54–3.24 Å
Volume 65.2 Å³ per formula unit, formation energy -1264 kJ/mol

---

### SrTaNO2
Space group Pc (No. 7), 20 atoms in the conventional cell
Cell: a = 5.674 Å, b = 5.657 Å, c = 9.905 Å, β = 124.89 °
Sr ×2 at 0.7485 0.7573 0.7570; neighbours 8 O at 2.53–3.15 Å, 4 N at 2.74–3.00 Å
Sr ×2 at 0.2479 0.2602 0.7595; neighbours 8 O at 2.51–3.26 Å, 4 N at 2.74–2.94 Å
Ta ×2 at 0.9939 0.2497 0.9987; neighbours 2 N at 1.88–2.05 Å, 4 O at 1.99–2.24 Å
Ta ×2 at 0.4955 0.2591 0.5133; neighbours 2 N at 1.89–2.08 Å, 4 O at 1.99–2.17 Å
N ×2 at 0.2338 0.5235 0.0032; neighbours 2 Ta at 1.89–2.05 Å, 4 Sr at 2.76–3.00 Å
N ×2 at 0.7385 0.7591 0.2682; neighbours 2 Ta at 1.88–2.08 Å, 4 Sr at 2.74–2.94 Å
O ×2 at 0.3176 0.2436 0.2716; neighbours 2 Ta at 2.00–2.24 Å, 4 Sr at 2.53–3.15 Å
O ×2 at 0.7707 0.5219 0.5395; neighbours 2 Ta at 2.01–2.06 Å, 4 Sr at 2.60–3.15 Å
O ×2 at 0.2836 0.0288 0.0011; neighbours 2 Ta at 1.99–2.05 Å, 4 Sr at 2.63–3.14 Å
O ×2 at 0.8239 0.0238 0.5418; neighbours 2 Ta at 1.99–2.17 Å, 4 Sr at 2.51–3.26 Å
Volume 65.2 Å³ per formula unit, formation energy -1274 kJ/mol

---

### SrTaNO2
Space group Cc (No. 9), 20 atoms in the conventional cell
Cell: a = 9.756 Å, b = 5.751 Å, c = 5.737 Å, β = 125.76 °
Sr ×4 at 0.9965 0.7488 0.2313; neighbours 8 O at 2.54–3.18 Å, 4 N at 2.72–2.95 Å
Ta ×4 at 0.2472 0.7647 0.9783; neighbours 2 N at 1.88–2.08 Å, 4 O at 1.99–2.24 Å
N ×4 at 0.2278 0.0084 0.2256; neighbours 2 Ta at 1.88–2.08 Å, 4 Sr at 2.72–2.95 Å
O ×4 at 0.7773 0.9897 0.7999; neighbours 2 Ta at 2.00–2.24 Å, 4 Sr at 2.54–3.15 Å
O ×4 at 0.5012 0.1990 0.7661; neighbours 2 Ta at 1.99–2.03 Å, 4 Sr at 2.58–3.18 Å
Volume 65.3 Å³ per formula unit, formation energy -1275 kJ/mol